# Relaxed crystal structures (computed, ±0.05 eV/atom)

### Na2MnP5O15
Space group P2_1/m (No. 11), 46 atoms in the conventional cell
Cell: a = 5.162 Å, b = 13.452 Å, c = 8.722 Å, β = 103.67 °
Na ×4 at 0.4227 0.1094 0.3705; neighbours 7 O at 2.36–3.04 Å
Mn ×2 at 0.0000 0.5000 0.0000; neighbours 6 O at 1.91–2.18 Å
P ×2 at 0.0463 0.7500 0.5077; neighbours 4 O at 1.47–1.62 Å
P ×4 at 0.4823 0.8596 0.0131; neighbours 4 O at 1.49–1.57 Å
P ×4 at 0.8513 0.5778 0.3114; neighbours 4 O at 1.47–1.60 Å
O ×4 at 0.3594 0.1446 0.8095; neighbours 2 P at 1.57–1.60 Å
O ×4 at 0.0631 0.6583 0.3899; neighbours 2 P at 1.58–1.62 Å, 1 Na at 3.04 Å
O ×4 at 0.9923 0.9882 0.2169; neighbours 1 P at 1.51 Å, 1 Mn at 1.91 Å, 1 Na at 2.83 Å
O ×4 at 0.2837 0.0294 0.5782; neighbours 1 P at 1.47 Å, 2 Na at 2.36–2.38 Å
O ×4 at 0.3819 0.0758 0.0823; neighbours 1 P at 1.49 Å, 1 Mn at 2.18 Å, 1 Na at 2.51 Å
O ×4 at 0.1934 0.6226 0.0076; neighbours 1 P at 1.50 Å, 1 Mn at 1.92 Å
O ×2 at 0.2160 0.2500 0.4526; neighbours 1 P at 1.47 Å, 2 Na at 2.36 Å
O ×2 at 0.7026 0.2500 0.3703; neighbours 1 P at 1.47 Å, 2 Na at 2.38 Å
O ×2 at 0.4888 0.2500 0.0421; neighbours 2 P at 1.57 Å
Volume 294.3 Å³ per formula unit, formation energy -2.447 eV/atom

### Mn2PdCuSb2
Space group R3m (No. 160), 18 atoms in the conventional cell
Cell: a = 4.336 Å, c = 21.296 Å
Mn ×3 at 0.6667 0.3333 0.5835; neighbours 3 Cu at 2.66 Å, 1 Pd at 2.66 Å, 6 Sb at 3.04 Å
Mn ×3 at 0.3333 0.6667 0.4167; neighbours 3 Pd at 2.66 Å, 1 Cu at 2.66 Å, 6 Sb at 3.09 Å
Cu ×3 at 0.3333 0.6667 0.5418; neighbours 4 Sb at 2.62–2.65 Å, 4 Mn at 2.66 Å
Sb ×3 at 0.3333 0.6667 0.6648; neighbours 1 Cu at 2.62 Å, 3 Pd at 2.67 Å, 6 Mn at 3.04–3.09 Å
Sb ×3 at 0.0000 0.0000 0.5014; neighbours 3 Cu at 2.65 Å, 1 Pd at 2.69 Å, 6 Mn at 3.05–3.09 Å
Pd ×3 at 0.0000 0.0000 0.3751; neighbours 4 Mn at 2.66 Å, 4 Sb at 2.67–2.69 Å
Volume 115.6 Å³ per formula unit, formation energy -0.312 eV/atom
Same arrangement of atoms: Mn2NiCuSb2, Mn2PtAuSb2, Mn2NiPtSb2, Mn2PtCuSb2

### Dy2Ni22C3
Space group Cmce (No. 64), 216 atoms in the conventional cell
Cell: a = 11.273 Å, b = 14.847 Å, c = 14.473 Å
Dy ×8 at 0.2500 0.9335 0.2500; neighbours 2 C at 2.99 Å, 20 Ni at 3.00–3.19 Å
Dy ×8 at 0.5000 0.7929 0.9716; neighbours 19 Ni at 2.76–3.46 Å, 2 C at 3.22 Å
Ni ×16 at 0.3203 0.7499 0.3179; neighbours 1 C at 1.90 Å, 10 Ni at 2.39–2.75 Å, 2 Dy at 3.00–3.08 Å
Ni ×8 at 0.5000 0.9388 0.1577; neighbours 1 C at 1.89 Å, 9 Ni at 2.40–2.60 Å, 3 Dy at 3.12–3.46 Å
Ni ×16 at 0.6110 0.3798 0.0774; neighbours 1 C at 1.91 Å, 10 Ni at 2.38–2.70 Å, 2 Dy at 2.94–3.05 Å
Ni ×16 at 0.3254 0.9234 0.0495; neighbours 1 C at 1.89 Å, 10 Ni at 2.38–2.69 Å, 2 Dy at 2.98–3.03 Å
Ni ×16 at 0.8242 0.0357 0.0728; neighbours 11 Ni at 2.27–2.61 Å, 1 Dy at 3.10 Å
Ni ×16 at 0.3921 0.7865 0.1560; neighbours 1 C at 1.90 Å, 10 Ni at 2.41–2.66 Å, 2 Dy at 2.93–3.03 Å
Ni ×16 at 0.1275 0.9239 0.6300; neighbours 1 C at 1.88 Å, 11 Ni at 2.44–2.87 Å, 2 Dy at 2.83–3.07 Å
Ni ×16 at 0.8305 0.1230 0.2017; neighbours 11 Ni at 2.27–2.66 Å, 1 Dy at 3.04 Å
Ni ×8 at 0.5000 0.6801 0.2670; neighbours 1 C at 1.89 Å, 11 Ni at 2.29–2.98 Å, 1 Dy at 2.99 Å
Ni ×8 at 0.5000 0.6445 0.0863; neighbours 13 Ni at 2.48–2.70 Å, 1 Dy at 2.76 Å
Ni ×8 at 0.5000 0.5010 0.1745; neighbours 1 C at 1.84 Å, 11 Ni at 2.44–2.98 Å, 2 Dy at 3.18 Å
Ni ×8 at 0.5000 0.8404 0.2888; neighbours 9 Ni at 2.38–2.47 Å, 3 Dy at 3.19–3.30 Å
Ni ×4 at 0.0000 0.0000 0.0000; neighbours 12 Ni at 2.31–2.53 Å
Ni ×16 at 0.7217 0.1887 0.4513; neighbours 2 C at 1.93–1.96 Å, 9 Ni at 2.36–2.66 Å, 2 Dy at 3.14–3.16 Å
Ni ×4 at 0.5000 0.0000 0.0000; neighbours 10 Ni at 2.38–2.62 Å, 2 Dy at 3.10 Å
C ×8 at 0.5000 0.5546 0.2887; neighbours 5 Ni at 1.84–1.89 Å
C ×16 at 0.2554 0.8131 0.0841; neighbours 6 Ni at 1.89–1.96 Å, 2 Dy at 2.99–3.22 Å
Volume 302.8 Å³ per formula unit, formation energy -0.130 eV/atom

### LiBa3Ti5Nb3O21
Space group Cmc2_1 (No. 36), 132 atoms in the conventional cell
Cell: a = 15.719 Å, b = 9.032 Å, c = 11.579 Å
Ba ×8 at 0.7963 0.8015 0.7505; neighbours 13 O at 2.72–3.54 Å
Ba ×4 at 0.5000 0.0983 0.2517; neighbours 12 O at 2.70–3.18 Å
Li ×4 at 0.0000 0.0103 0.7684; neighbours 4 O at 1.83–2.43 Å
Ti ×8 at 0.8723 0.8798 0.0901; neighbours 6 O at 1.84–2.15 Å
Ti ×8 at 0.8730 0.8741 0.4066; neighbours 6 O at 1.84–2.11 Å
Ti ×4 at 0.0000 0.7597 0.9186; neighbours 6 O at 1.85–2.01 Å
Nb ×8 at 0.8348 0.5074 0.9966; neighbours 6 O at 1.93–2.03 Å
Nb ×4 at 0.5000 0.2558 0.5922; neighbours 6 O at 1.88–2.09 Å
O ×8 at 0.8996 0.8977 0.9257; neighbours 3 Ti at 1.96–2.11 Å, 1 Ba at 2.74 Å
O ×8 at 0.8955 0.8969 0.5732; neighbours 2 Ti at 1.97–2.06 Å, 1 Nb at 2.09 Å, 1 Ba at 2.72 Å
O ×8 at 0.8967 0.9005 0.2488; neighbours 1 Li at 1.83 Å, 2 Ti at 1.88 Å, 3 Ba at 3.12–3.54 Å
O ×8 at 0.8429 0.6736 0.1009; neighbours 1 Ti at 1.92 Å, 1 Nb at 1.93 Å, 2 Ba at 2.80–3.10 Å
O ×8 at 0.8451 0.6763 0.3983; neighbours 1 Ti at 1.84 Å, 1 Nb at 2.02 Å, 2 Ba at 2.81–3.05 Å
O ×8 at 0.9171 0.6025 0.8981; neighbours 1 Nb at 1.93 Å, 1 Ti at 1.94 Å, 2 Ba at 2.80–3.12 Å
O ×8 at 0.9163 0.6016 0.6019; neighbours 2 Nb at 1.92–2.02 Å, 2 Ba at 2.83–3.13 Å
O ×8 at 0.7426 0.5709 0.8955; neighbours 1 Ti at 1.89 Å, 1 Nb at 1.95 Å, 2 Ba at 2.81–3.02 Å
O ×8 at 0.7414 0.5749 0.5993; neighbours 1 Ti at 1.84 Å, 1 Nb at 2.03 Å, 2 Ba at 2.83–3.08 Å
O ×4 at 0.0000 0.8079 0.4232; neighbours 1 Nb at 2.01 Å, 2 Ti at 2.09 Å, 1 Li at 2.43 Å, 1 Ba at 2.74 Å
O ×4 at 0.0000 0.7951 0.0758; neighbours 3 Ti at 1.85–2.15 Å, 1 Ba at 2.70 Å
O ×4 at 0.5000 0.3075 0.7495; neighbours 1 Li at 1.84 Å, 1 Nb at 1.88 Å, 1 Ti at 2.01 Å, 2 Ba at 3.20 Å
Volume 411.0 Å³ per formula unit, formation energy -3.218 eV/atom